Crystal structures (computed, ±0.05 eV per atom)

CrMnSi2
Space group P2_1 (No. 4), 8 atoms in the conventional cell
Cell: a = 4.577 Å, b = 4.551 Å, c = 4.580 Å, β = 90.34 °
Mn ×2 at 0.8868 0.6370 0.1375; neighbours 7 Si at 2.28–2.55 Å, 4 Cr at 2.80–2.82 Å, 2 Mn at 2.80 Å
Cr ×2 at 0.3905 0.3630 0.3665; neighbours 7 Si at 2.32–2.55 Å, 2 Cr at 2.77 Å, 4 Mn at 2.80–2.82 Å
Si ×2 at 0.0929 0.6538 0.6555; neighbours 3 Cr at 2.32–2.55 Å, 4 Mn at 2.40–2.55 Å
Si ×2 at 0.5971 0.3462 0.8509; neighbours 3 Mn at 2.28–2.55 Å, 4 Cr at 2.41–2.55 Å
Volume 47.7 Å³ per formula unit, formation energy -1.19 eV per formula unit

NbBr4
Space group C2/m (No. 12), 20 atoms in the conventional cell
Cell: a = 12.289 Å, b = 7.131 Å, c = 8.613 Å, β = 131.87 °
Nb ×4 at 0.0000 0.7819 0.0000; neighbours 6 Br at 2.45–2.68 Å
Br ×4 at 0.2205 0.0000 0.1804; neighbours 2 Nb at 2.56 Å
Br ×8 at 0.5335 0.2558 0.3136; neighbours 1 Nb at 2.45 Å
Br ×4 at 0.6926 0.0000 0.1585; neighbours 2 Nb at 2.68 Å
Volume 140.5 Å³ per formula unit, formation energy -4.99 eV per formula unit

---

Crystal structures (±0.03 eV per atom)

### Li3V3P8O29
Space group P1 (No. 1), 86 atoms in the conventional cell
Cell: a = 9.484 Å, b = 9.541 Å, c = 14.353 Å, α = 85.73 °, β = 88.06 °, γ = 60.40 °
Li: neighbours 3 to 4 O at 1.81–2.39 Å
V: neighbours 6 O at 1.74–2.07 Å
P: neighbours 4 O at 1.45–1.62 Å
O: neighbours 1 to 2 P at 1.45–1.62 Å, 0 to 2 Li at 1.81–2.39 Å, 0 to 1 V at 1.74–2.07 Å
Volume 563.1 Å³ per formula unit, formation energy −101.13 eV per formula unit

### Ca3SnS5
Space group R3m (No. 160), 81 atoms in the conventional cell
Cell: a = 8.931 Å, c = 31.314 Å
Ca ×9; neighbours 6 S at 2.84–3.05 Å
Ca ×9; neighbours 6 S at 2.76–3.03 Å
Ca ×9; neighbours 6 S at 2.80–3.04 Å
Sn ×3; neighbours 4 S at 2.37–2.40 Å
Sn ×3; neighbours 4 S at 2.34 Å
Sn ×3; neighbours 4 S at 2.36–2.40 Å
S ×3; neighbours 1 Sn at 2.40 Å, 3 Ca at 3.03 Å
S ×3; neighbours 1 Sn at 2.34 Å, 3 Ca at 2.89 Å
S ×3; neighbours 1 Sn at 2.40 Å, 3 Ca at 3.04 Å
S ×3; neighbours 6 Ca at 2.87–3.05 Å
S ×3; neighbours 6 Ca at 2.81–2.89 Å
S ×3; neighbours 6 Ca at 2.86–3.04 Å
S ×9; neighbours 1 Sn at 2.37 Å, 3 Ca at 2.84–2.94 Å
S ×9; neighbours 1 Sn at 2.34 Å, 3 Ca at 2.76–2.80 Å
S ×9; neighbours 1 Sn at 2.36 Å, 3 Ca at 2.77–2.84 Å
Volume 240.4 Å³ per formula unit, formation energy −15.07 eV per formula unit
Same arrangement of atoms: Ca3SiO5

### CaSb2O4
Space group P1 (No. 1), 14 atoms in the conventional cell
Cell: a = 5.790 Å, b = 6.695 Å, c = 7.377 Å, α = 70.56 °, β = 89.82 °, γ = 68.41 °
Ca ×1; neighbours 6 O at 2.23–2.88 Å
Ca ×1; neighbours 6 O at 2.29–2.49 Å
Sb ×1; neighbours 3 O at 1.96 Å
Sb ×1; neighbours 3 O at 1.89–2.01 Å
Sb ×1; neighbours 3 O at 1.90–2.04 Å
Sb ×1; neighbours 3 O at 1.91–2.09 Å
O ×1; neighbours 1 Sb at 1.89 Å, 2 Ca at 2.29 Å
O ×1; neighbours 2 Sb at 1.96–2.01 Å, 1 Ca at 2.50 Å
O ×1; neighbours 2 Sb at 1.97–2.04 Å, 1 Ca at 2.49 Å
O ×1; neighbours 2 Sb at 1.97–2.09 Å, 2 Ca at 2.41–2.88 Å
O ×1; neighbours 2 Sb at 1.96–1.98 Å
O ×1; neighbours 1 Sb at 1.95 Å, 2 Ca at 2.32–2.40 Å
O ×1; neighbours 1 Sb at 1.91 Å, 2 Ca at 2.23–2.38 Å
O ×1; neighbours 1 Sb at 1.90 Å, 2 Ca at 2.30–2.37 Å
Volume 124.2 Å³ per formula unit, formation energy −14.09 eV per formula unit

### Na2MgVF7
Space group C2/c (No. 15), 44 atoms in the conventional cell
Cell: a = 12.452 Å, b = 7.383 Å, c = 7.170 Å, β = 124.94 °
Na ×4; neighbours 8 F at 2.20–2.81 Å
Na ×4; neighbours 8 F at 2.40–2.74 Å
Mg ×4; neighbours 6 F at 1.91–1.97 Å
V ×4; neighbours 6 F at 1.92–1.94 Å
F ×8; neighbours 1 V at 1.94 Å, 3 Na at 2.20–2.42 Å
F ×8; neighbours 1 V at 1.94 Å, 1 Mg at 1.96 Å, 2 Na at 2.50–2.70 Å
F ×8; neighbours 1 V at 1.92 Å, 1 Mg at 1.97 Å, 2 Na at 2.50–2.74 Å
F ×4; neighbours 2 Mg at 1.91 Å, 2 Na at 2.81 Å
Volume 135.1 Å³ per formula unit, formation energy −36.83 eV per formula unit